# Relaxed crystal structure (computed, ±5 kJ/mol per atom)

### CaGaGe
Space group P6_3/mmc (No. 194), 12 atoms in the conventional cell
Cell: a = 4.193 Å, c = 17.324 Å
Ca ×2 at 0.0000 0.0000 0.0000; neighbours 6 Ge at 3.09 Å, 6 Ga at 3.59 Å, 8 Ca at 4.19–4.33 Å
Ca ×2 at 0.0000 0.0000 0.2500; neighbours 6 Ga at 2.95 Å, 6 Ge at 3.41 Å, 8 Ca at 4.19–4.33 Å
Ga ×4 at 0.3333 0.6667 0.1531; neighbours 3 Ge at 2.53 Å, 6 Ca at 2.95–3.59 Å
Ge ×4 at 0.3333 0.6667 0.6112; neighbours 3 Ga at 2.53 Å, 6 Ca at 3.09–3.41 Å
Volume 65.9 Å³ per formula unit, formation energy -160 kJ/mol